Relaxed crystal structures (computed, from a machine-learned potential, ±1.2 kcal/mol per atom)

Li2CrC2O6
Space group P2_1/c (No. 14), 22 atoms in the conventional cell
Cell: a = 5.192 Å, b = 7.398 Å, c = 8.030 Å, β = 112.83 °
Li ×4 at 0.0555 0.8587 0.6451; neighbours 4 O at 1.85–2.05 Å
Cr ×2 at 0.5000 0.5000 0.0000; neighbours 6 O at 2.03–2.40 Å
C ×4 at 0.3802 0.2110 0.7252; neighbours 3 O at 1.26–1.30 Å
O ×4 at 0.2179 0.0910 0.6151; neighbours 1 C at 1.30 Å, 2 Li at 1.97–2.05 Å, 1 Cr at 2.12 Å
O ×4 at 0.7200 0.8150 0.6877; neighbours 1 C at 1.28 Å, 1 Li at 1.93 Å, 1 Cr at 2.03 Å
O ×4 at 0.6306 0.2190 0.7393; neighbours 1 C at 1.26 Å, 1 Li at 1.85 Å, 1 Cr at 2.40 Å
Volume 142.1 Å³ per formula unit, formation energy -475 kcal/mol

Ag2SeO3
Space group P2_1/c (No. 14), 24 atoms in the conventional cell
Cell: a = 4.814 Å, b = 10.343 Å, c = 6.892 Å, β = 91.32 °
Ag ×4 at 0.7446 0.9177 0.8687; neighbours 6 O at 2.42–2.62 Å
Ag ×4 at 0.2634 0.7548 0.6020; neighbours 5 O at 2.31–2.65 Å
Se ×4 at 0.7420 0.5932 0.8427; neighbours 3 O at 1.70 Å
O ×4 at 0.7983 0.7812 0.1871; neighbours 1 Se at 1.71 Å, 4 Ag at 2.36–2.65 Å
O ×4 at 0.7630 0.0338 0.1871; neighbours 1 Se at 1.70 Å, 4 Ag at 2.46–2.63 Å
O ×4 at 0.3896 0.6058 0.8576; neighbours 1 Se at 1.71 Å, 3 Ag at 2.31–2.57 Å
Volume 85.8 Å³ per formula unit, formation energy -89 kcal/mol

SmCoC2
Space group Cc (No. 9), 16 atoms in the conventional cell
Cell: a = 5.261 Å, b = 5.261 Å, c = 7.361 Å, β = 101.18 °
Sm ×4 at 0.5572 0.9299 0.6933; neighbours 8 C at 2.66–2.73 Å, 8 Co at 2.96–4.09 Å, 8 Sm at 3.72–4.50 Å
Co ×4 at 0.5008 0.4305 0.4999; neighbours 4 C at 1.93–1.99 Å, 8 Sm at 2.96–4.09 Å
C ×4 at 0.2298 0.8174 0.9193; neighbours 1 C at 1.37 Å, 2 Co at 1.94–1.96 Å, 4 Sm at 2.68–2.73 Å
C ×4 at 0.0761 0.9248 0.7666; neighbours 1 C at 1.37 Å, 2 Co at 1.93–1.99 Å, 4 Sm at 2.66–2.71 Å
Volume 50.0 Å³ per formula unit, formation energy -35 kcal/mol

Be3P2
Space group I4_1/acd (No. 142), 160 atoms in the conventional cell, origin choice 2
Cell: a = 10.209 Å, c = 20.325 Å
Be ×32 at 0.6311 0.8933 0.0622; neighbours 4 P at 2.14–2.36 Å
Be ×32 at 0.8857 0.8679 0.0676; neighbours 4 P at 2.04–2.26 Å
Be ×32 at 0.6350 0.6252 0.0545; neighbours 4 P at 2.16–2.36 Å
P ×8 at 0.5000 0.7500 0.3750; neighbours 4 Be at 2.04 Å
P ×8 at 0.5000 0.7500 0.1250; neighbours 8 Be at 2.36 Å
P ×16 at 0.5000 0.5000 0.0000; neighbours 6 Be at 2.14–2.25 Å
P ×16 at 0.4841 0.5000 0.2500; neighbours 6 Be at 2.16–2.21 Å
P ×16 at 0.7580 0.0080 0.1250; neighbours 6 Be at 2.16–2.26 Å
Volume 66.2 Å³ per formula unit, formation energy -30 kcal/mol